## Crystal structures (computed, ±0.05 eV/atom)

BaPtSn3
Space group I4mm (No. 107), 10 atoms in the conventional cell
Cell: a = 4.864 Å, c = 11.007 Å
Ba ×2 at 0.5000 0.5000 0.4987; neighbours 12 Sn at 3.56–3.69 Å, 5 Pt at 3.82 Å, 4 Ba at 4.86 Å
Sn ×4 at 0.5000 0.0000 0.2468; neighbours 2 Pt at 2.66 Å, 6 Sn at 3.03–3.44 Å, 4 Ba at 3.66–3.69 Å
Sn ×2 at 0.5000 0.5000 0.0832; neighbours 1 Pt at 2.62 Å, 4 Sn at 3.03 Å, 4 Ba at 3.56 Å
Pt ×2 at 0.0000 0.0000 0.3456; neighbours 5 Sn at 2.62–2.66 Å, 5 Ba at 3.82 Å
Volume 130.2 Å³ per formula unit, formation energy -0.757 eV/atom

Rb3Ba
Space group Fm-3m (No. 225), 16 atoms in the conventional cell
Cell: a = 10.806 Å
Rb ×8 at 0.2500 0.2500 0.2500; neighbours 10 Rb at 4.68–5.40 Å, 4 Ba at 4.68 Å
Rb ×4 at 0.0000 0.0000 0.5000; neighbours 8 Rb at 4.68 Å, 6 Ba at 5.40 Å
Ba ×4 at 0.5000 0.0000 0.5000; neighbours 14 Rb at 4.68–5.40 Å
Volume 315.4 Å³ per formula unit, formation energy 0.136 eV/atom

BaRe3
Space group Fm-3m (No. 225), 16 atoms in the conventional cell
Cell: a = 6.586 Å
Ba ×4 at 0.0000 0.0000 0.0000; neighbours 14 Re at 2.85–3.29 Å, 12 Ba at 4.66 Å
Re ×8 at 0.7500 0.7500 0.2500; neighbours 10 Re at 2.85–3.29 Å, 4 Ba at 2.85 Å
Re ×4 at 0.0000 0.0000 0.5000; neighbours 8 Re at 2.85 Å, 6 Ba at 3.29 Å
Volume 71.4 Å³ per formula unit, formation energy 1.483 eV/atom

Ba2Re6S11
Space group R-3c (No. 167), 114 atoms in the conventional cell
Cell: a = 9.098 Å, c = 32.042 Å
Ba ×12 at 0.3333 0.6667 0.9788; neighbours 10 S at 3.11–3.47 Å
Re ×36 at 0.8193 0.3105 0.7996; neighbours 5 S at 2.37–2.47 Å, 4 Re at 2.60–2.63 Å
S ×12 at 0.3333 0.6667 0.7574; neighbours 3 Re at 2.37 Å, 1 Ba at 3.11 Å
S ×18 at 0.3333 0.4028 0.9167; neighbours 2 Re at 2.47 Å, 2 Ba at 3.12 Å
S ×36 at 0.3759 0.3840 0.6970; neighbours 3 Re at 2.42 Å, 2 Ba at 3.34–3.47 Å
Volume 382.9 Å³ per formula unit, formation energy -1.014 eV/atom